# PtHg3 polymorphs (calculated, machine-learned potential, ±7 meV/atom)

a) Pm-3m, 74.1 Å³ per formula unit, energy above the lowest 26 meV/atom; a = 4.200 Å
   Hg (0.500, 0.000, 0.000): 4 Pt at 2.97 Å, 8 Hg at 2.97 Å
   Pt (0.500, 0.500, 0.500): 12 Hg at 2.97 Å
b) I4/mmm, 74.2 Å³ per formula unit, energy above the lowest 0 meV/atom; a = 4.104 Å, c = 8.809 Å
   Hg (0.500, 0.000, 0.750): 8 Hg at 2.90–3.01 Å, 4 Pt at 3.01 Å
   Hg (0.000, 0.000, 0.500): 4 Pt at 2.90 Å, 8 Hg at 3.01 Å
   Pt (0.000, 0.000, 0.000): 12 Hg at 2.90–3.01 Å

---

# Pt3Hg polymorphs (±0.6 kcal/mol)

A) Cmmm, 63.5 Å³ per formula unit, energy above the lowest 0.0 kcal/mol; a = 5.731 Å, b = 7.826 Å, c = 2.830 Å
   Hg (0.000, 0.500, 0.000): 10 Pt at 2.81–2.87 Å, 2 Hg at 2.83 Å
   Pt (0.000, 0.000, 0.000): 10 Pt at 2.81–2.83 Å, 2 Hg at 2.87 Å
   Pt (0.750, 0.250, 0.500): 4 Hg at 2.81 Å, 8 Pt at 2.81–2.87 Å

B) P4/mmm, 63.7 Å³ per formula unit, energy above the lowest 1.9 kcal/mol; a = 2.833 Å, c = 7.938 Å
   Hg (0.500, 0.500, 0.000): 4 Hg at 2.83 Å, 8 Pt at 2.87 Å
   Pt (0.000, 0.000, 0.740): 8 Pt at 2.77–2.83 Å, 4 Hg at 2.87 Å
   Pt (0.500, 0.500, 0.500): 12 Pt at 2.77–2.83 Å

C) Pm-3m, 63.5 Å³ per formula unit, energy above the lowest 1.6 kcal/mol; a = 3.990 Å
   Hg (0.000, 0.000, 0.000): 12 Pt at 2.82 Å
   Pt (0.000, 0.500, 0.500): 8 Pt at 2.82 Å, 4 Hg at 2.82 Å

---

# Crystal structure (±0.03 eV/atom)

Hg3PtN2Cl8
Space group P-1 (No. 2), 28 atoms in the conventional cell
Cell: a = 6.441 Å, b = 9.671 Å, c = 12.798 Å, α = 98.44 °, β = 93.57 °, γ = 109.04 °
Hg ×1 at 0.5000 0.0000 0.5000
Hg ×1 at 0.5000 0.0000 0.0000
Hg ×2 at 0.7081 0.4055 0.4326
Hg ×2 at 0.3164 0.5957 0.0625
Pt ×2 at 0.1292 0.9755 0.2600
N ×2 at 0.9122 0.8487 0.3002
N ×2 at 0.0361 0.1370 0.2347
Cl ×2 at 0.0126 0.5008 0.3490
Cl ×2 at 0.5569 0.5142 0.1549
Cl ×2 at 0.8468 0.1248 0.4625
Cl ×2 at 0.7235 0.8720 0.0446
Cl ×2 at 0.0882 0.6968 0.9785
Cl ×2 at 0.3904 0.2987 0.5065
Cl ×2 at 0.4579 0.1516 0.2299
Cl ×2 at 0.3470 0.8236 0.2674
Volume 370.1 Å³ per formula unit, formation energy 0.050 eV/atom